Polymorphs of YSe2 (computed, ±7 meV/atom)

a) Immm, 74.9 Å³ per formula unit, relative energy 13 meV/atom
   Y: 8 Se at 2.78–3.07 Å
   Se: 4 Y at 2.78–2.90 Å
   Se: 1 Se at 2.39 Å, 4 Y at 3.07 Å
b) P4/nmm, 66.7 Å³ per formula unit, relative energy 0 meV/atom
   Y: 9 Se at 2.94–3.02 Å
   Se: 4 Se at 2.85 Å, 4 Y at 3.02 Å
   Se: 5 Y at 2.94–2.96 Å

---

Polymorphs of YSeO3F (±0.9 kcal/mol)

A) P2_1/m, 98.3 Å³ per formula unit, relative energy 2.1 kcal/mol
   Y: 2 F at 2.18–2.19 Å, 5 O at 2.27–2.38 Å
   Se: 3 O at 1.66–1.71 Å
   O: 1 Se at 1.66 Å, 1 Y at 2.27 Å
   O: 1 Se at 1.71 Å, 2 Y at 2.28–2.38 Å
   F: 2 Y at 2.18–2.19 Å

B) P2_1/c, 79.2 Å³ per formula unit, relative energy 0.0 kcal/mol
   Y: 2 F at 2.19 Å, 6 O at 2.28–2.60 Å
   Se: 3 O at 1.67–1.74 Å
   O: 1 Se at 1.74 Å, 3 Y at 2.42–2.60 Å
   O: 1 Se at 1.67 Å, 1 Y at 2.28 Å
   O: 1 Se at 1.71 Å, 2 Y at 2.35–2.39 Å
   F: 2 Y at 2.19 Å

---

Polymorphs of Y2Se3 (±0.8 kcal/mol)

A) I-42d, 119.3 Å³ per formula unit, energy above the lowest 3.2 kcal/mol; a = 8.600 Å, c = 25.813 Å
   Y (0.000, 0.000, 0.334): 8 Se at 2.85–3.10 Å
   Y (0.750, 0.383, 0.375): 8 Se at 2.86–3.18 Å
   Y (0.134, 0.260, 0.461): 8 Se at 2.83–3.24 Å
   Se (0.321, 0.934, 0.316): 6 Y at 2.86–3.24 Å
   Se (0.930, 0.683, 0.355): 5 Y at 2.83–3.10 Å
   Se (0.822, 0.421, 0.483): 5 Y at 2.83–3.10 Å

B) Fddd, 141.0 Å³ per formula unit, energy above the lowest 0.0 kcal/mol; a = 8.147 Å, b = 11.410 Å, c = 24.268 Å; origin choice 2
   Y (0.625, 0.625, 0.709): 6 Se at 2.83–2.85 Å
   Y (0.125, 0.125, 0.372): 6 Se at 2.83–2.85 Å
   Se (0.369, 0.125, 0.625): 4 Y at 2.85 Å
   Se (0.382, 0.127, 0.294): 4 Y at 2.83–2.85 Å

---

Reaction energies between solids at 0 K

2 Y2Se3 + 3 HfO2 → 2 Y2O3 + 3 HfSe2
Formation energies (eV): Y2Se3 -10.983; HfO2 -11.631; Y2O3 -19.940; HfSe2 -4.607.
ΔE = 2×(-19.940) + 3×(-4.607) − 2×(-10.983) − 3×(-11.631) ≈ 3.16 ± 0.6 eV

2 La2Te3 + 3 ZrCl4 → 4 LaCl3 + 3 ZrTe2
Formation energies (eV): La2Te3 -9.143; ZrCl4 -10.244; LaCl3 -11.148; ZrTe2 -3.079.
ΔE = 4×(-11.148) + 3×(-3.079) − 2×(-9.143) − 3×(-10.244) ≈ -4.81 ± 0.8 eV

Gd2S3 + 2 LuBr3 → 2 GdBr3 + Lu2S3
Formation energies (eV): Gd2S3 -11.97; LuBr3 -7.96; GdBr3 -8.40; Lu2S3 -11.69.
ΔE = 2×(-8.40) + 1×(-11.69) − 1×(-11.97) − 2×(-7.96) = -0.60 ± 0.3 eV

2 Ag2S + HfSe2 → 2 Ag2Se + HfS2
Formation energies (eV): Ag2S -0.31; HfSe2 -4.61; Ag2Se -0.43; HfS2 -5.34.
ΔE = 2×(-0.43) + 1×(-5.34) − 2×(-0.31) − 1×(-4.61) = -0.97 ± 0.3 eV

Ca3N2 + Sc2Te3 → 3 CaTe + 2 ScN
Formation energies (eV): Ca3N2 -4.2157; Sc2Te3 -7.1563; CaTe -3.7882; ScN -4.2714.
ΔE = 3×(-3.7882) + 2×(-4.2714) − 1×(-4.2157) − 1×(-7.1563) ≈ -8.54 ± 0.3 eV

2 RbF + SrSe → Rb2Se + SrF2
Formation energies (eV): RbF -5.78; SrSe -4.76; Rb2Se -3.75; SrF2 -12.77.
ΔE = 1×(-3.75) + 1×(-12.77) − 2×(-5.78) − 1×(-4.76) = -0.20 ± 0.18 eV

---

2 Y2Se3 + 3 ZrBr4 = 4 YBr3 + 3 ZrSe2   -447 ± 70 kJ/mol
2 K2S + ZrBr4 = 4 KBr + ZrS2   -630 ± 20 kJ/mol
BeTe + ZnO = BeO + ZnTe   -268 ± 12 kJ/mol
3 MgCl2 + 2 LaN = Mg3N2 + 2 LaCl3   -114 ± 40 kJ/mol
3 K2Te + 2 AlN = 2 K3N + Al2Te3   1758 ± 40 kJ/mol
3 BeS + Sc2Se3 = 3 BeSe + Sc2S3   45 ± 30 kJ/mol
Rb2O + CaTe = Rb2Te + CaO   -285 ± 14 kJ/mol
2 AgF + BaBr2 = 2 AgBr + BaF2   -246 ± 5 kJ/mol
3 Rb2Te + 2 AlBr3 = 6 RbBr + Al2Te3   -591 ± 50 kJ/mol
3 BeI2 + Nd2S3 = 3 BeS + 2 NdI3   -163 ± 30 kJ/mol

---

Polymorphs of Y2Se3O12 (±3 kcal/mol)

A) C2/c, 211.0 Å³ per formula unit, energy above the lowest 7.6 kcal/mol
   Y: 8 O at 2.26–2.51 Å
   Se: 4 O at 1.62–1.67 Å
   O: 1 Se at 1.62–1.67 Å, 1 to 2 Y at 2.26–2.51 Å
B) Pbcn, 298.8 Å³ per formula unit, energy above the lowest 0.0 kcal/mol
   Y: 6 O at 2.21–2.24 Å
   Se: 4 O at 1.62 Å
   O: 1 Se at 1.62 Å, 1 Y at 2.21–2.24 Å